Crystal structures (calculated, from a machine-learned potential, ±0.03 eV per atom)

Li12Mn3VC4P4O28
Space group Pm (No. 6), 52 atoms in the conventional cell
Cell: a = 8.474 Å, b = 6.459 Å, c = 9.797 Å, β = 96.53 °
Li ×1 at 0.8990 0.5000 0.4035
Li ×1 at 0.8954 0.5000 0.9025
Li ×2 at 0.7332 0.7284 0.1341
Li ×2 at 0.7300 0.7297 0.6357
Li ×2 at 0.2669 0.2256 0.3651
Li ×2 at 0.2701 0.2288 0.8651
Li ×1 at 0.1031 0.0000 0.0961
Li ×1 at 0.1025 0.0000 0.5983
Mn ×1 at 0.6607 0.0000 0.3904
Mn ×1 at 0.6605 0.0000 0.8888
Mn ×1 at 0.3405 0.5000 0.1119
V ×1 at 0.3281 0.5000 0.6038
P ×1 at 0.5951 0.5000 0.3719
P ×1 at 0.5919 0.5000 0.8657
P ×1 at 0.4058 0.0000 0.1313
P ×1 at 0.4053 0.0000 0.6326
C ×1 at 0.9615 0.0000 0.3314
C ×1 at 0.9617 0.0000 0.8317
C ×1 at 0.0384 0.5000 0.1681
C ×1 at 0.0417 0.5000 0.6682
O ×1 at 0.9371 0.0000 0.4570
O ×1 at 0.8969 0.5000 0.2039
O ×1 at 0.9352 0.0000 0.9570
O ×1 at 0.8394 0.0000 0.2390
O ×1 at 0.9005 0.5000 0.7023
O ×1 at 0.8408 0.0000 0.7381
O ×2 at 0.6972 0.6853 0.4272
O ×2 at 0.6958 0.6848 0.9201
O ×1 at 0.5719 0.0000 0.0866
O ×1 at 0.5780 0.5000 0.2131
O ×1 at 0.5714 0.0000 0.5882
O ×1 at 0.5708 0.5000 0.7068
O ×1 at 0.4224 0.0000 0.2903
O ×1 at 0.4289 0.5000 0.4166
O ×1 at 0.4216 0.0000 0.7914
O ×1 at 0.4290 0.5000 0.9158
O ×2 at 0.3040 0.8147 0.0758
O ×2 at 0.3032 0.1846 0.5766
O ×1 at 0.1602 0.5000 0.2610
O ×1 at 0.1028 0.0000 0.2952
O ×1 at 0.1645 0.5000 0.7597
O ×1 at 0.0632 0.5000 0.0425
O ×1 at 0.1036 0.0000 0.7972
O ×1 at 0.0701 0.5000 0.5425
Volume 532.7 Å³ per formula unit, formation energy -121.10 eV per formula unit

Li19Mn8C16S4O64
Space group P1 (No. 1), 111 atoms in the conventional cell
Cell: a = 9.185 Å, b = 9.271 Å, c = 15.930 Å, α = 75.92 °, β = 73.67 °, γ = 62.15 °
Li: neighbours 4 to 6 O at 1.85–2.45 Å
Mn: neighbours 6 O at 1.88–2.50 Å
C: neighbours 3 O at 1.25–1.33 Å
S: neighbours 4 O at 1.45–1.48 Å
O: neighbours 0 to 1 S at 1.45–1.48 Å, 0 to 3 Li at 1.85–2.45 Å, 0 to 1 C at 1.25–1.33 Å, 0 to 2 Mn at 1.88–2.50 Å
Volume 1141.0 Å³ per formula unit, formation energy -212.44 eV per formula unit

LiMnCSO7
Space group P2_1 (No. 4), 22 atoms in the conventional cell
Cell: a = 4.953 Å, b = 6.663 Å, c = 8.369 Å, β = 93.82 °
Li ×2 at 0.7003 0.4823 0.8133
Mn ×2 at 0.2688 0.2518 0.6599
C ×2 at 0.1979 0.2492 0.9338
S ×2 at 0.2451 0.7561 0.5851
O ×2 at 0.8406 0.7086 0.9282
O ×2 at 0.4370 0.2601 0.8724
O ×2 at 0.0070 0.2773 0.8176
O ×2 at 0.2969 0.9349 0.6798
O ×2 at 0.3394 0.5793 0.6751
O ×2 at 0.6243 0.2674 0.5688
O ×2 at 0.9489 0.7349 0.5422
Volume 137.8 Å³ per formula unit, formation energy -19.46 eV per formula unit

---

NaLi2MnCPO7 polymorphs (±7 meV/atom)

1) P2_1, 140.1 Å³ per formula unit, relative energy 16 meV/atom
   Na: 6 O at 2.31–2.71 Å
   Li: 4 to 5 O at 1.89–2.24 Å
   Mn: 6 O at 2.12–2.42 Å
   P: 4 O at 1.52–1.55 Å
   C: 3 O at 1.28–1.29 Å
   O: 0 to 1 C at 1.28–1.29 Å, 1 to 2 Li at 1.89–2.24 Å, 0 to 2 Na at 2.31–2.71 Å, 0 to 1 Mn at 2.12–2.42 Å, 0 to 1 P at 1.52–1.55 Å
2) P-1, 142.5 Å³ per formula unit, relative energy 0 meV/atom
   Na: 6 O at 2.28–2.63 Å
   Li: 4 O at 1.91–2.06 Å
   Mn: 5 O at 2.07–2.17 Å
   P: 4 O at 1.52–1.55 Å
   C: 3 O at 1.26–1.31 Å
   O: 0 to 1 C at 1.26–1.31 Å, 0 to 2 Li at 1.91–2.06 Å, 0 to 1 Na at 2.28–2.63 Å, 0 to 1 Mn at 2.07–2.17 Å, 0 to 1 P at 1.52–1.55 Å
3) P1, 141.2 Å³ per formula unit, relative energy 20 meV/atom
   Na: 6 to 7 O at 2.21–2.96 Å
   Li: 4 to 5 O at 1.89–2.45 Å
   Mn: 5 to 6 O at 2.07–2.68 Å
   P: 4 O at 1.52–1.55 Å
   C: 3 O at 1.27–1.30 Å
   O: 0 to 1 C at 1.27–1.30 Å, 0 to 3 Li at 1.89–2.45 Å, 0 to 3 Na at 2.21–2.96 Å, 0 to 1 Mn at 2.07–2.68 Å, 0 to 1 P at 1.52–1.55 Å